Relaxed crystal structures (calculated, ±0.07 eV per atom)

Ca5Si6O18
Space group P1 (No. 1), 29 atoms in the conventional cell
Cell: a = 6.641 Å, b = 6.646 Å, c = 9.492 Å, α = 93.53 °, β = 98.45 °, γ = 113.41 °
Ca ×1 at 0.5325 0.2747 0.1068; neighbours 7 O at 2.30–2.65 Å
Ca ×1 at 0.4700 0.7253 0.8951; neighbours 7 O at 2.31–2.67 Å
Ca ×1 at 0.0461 0.0464 0.4992; neighbours 6 O at 2.32–2.57 Å
Ca ×1 at 0.0378 0.7685 0.1136; neighbours 8 O at 2.35–3.12 Å
Ca ×1 at 0.9632 0.2336 0.8841; neighbours 8 O at 2.35–3.12 Å
Si ×1 at 0.7017 0.3339 0.5708; neighbours 4 O at 1.58–1.68 Å
Si ×1 at 0.2973 0.6661 0.4293; neighbours 4 O at 1.58–1.68 Å
Si ×1 at 0.9662 0.7431 0.7812; neighbours 4 O at 1.59–1.66 Å
Si ×1 at 0.0306 0.2578 0.2174; neighbours 4 O at 1.58–1.66 Å
Si ×1 at 0.3971 0.1670 0.7789; neighbours 4 O at 1.58–1.66 Å
Si ×1 at 0.6034 0.8284 0.2221; neighbours 4 O at 1.59–1.66 Å
O ×1 at 0.8539 0.2086 0.6159; neighbours 1 Si at 1.58 Å, 2 Ca at 2.32–2.52 Å
O ×1 at 0.1474 0.7935 0.3837; neighbours 1 Si at 1.58 Å, 2 Ca at 2.32–2.54 Å
O ×1 at 0.5754 0.1054 0.8744; neighbours 1 Si at 1.58 Å, 3 Ca at 2.35–2.52 Å
O ×1 at 0.4272 0.8943 0.1264; neighbours 1 Si at 1.59 Å, 3 Ca at 2.36–2.51 Å
O ×1 at 0.3456 0.3457 0.8683; neighbours 1 Si at 1.59 Å, 3 Ca at 2.31–2.58 Å
O ×1 at 0.6550 0.6529 0.1291; neighbours 1 Si at 1.59 Å, 3 Ca at 2.30–2.54 Å
O ×1 at 0.8410 0.8449 0.8750; neighbours 1 Si at 1.59 Å, 3 Ca at 2.31–2.63 Å
O ×1 at 0.1640 0.1603 0.1287; neighbours 1 Si at 1.59 Å, 3 Ca at 2.30–2.67 Å
O ×1 at 0.3604 0.6934 0.6097; neighbours 1 Si at 1.68 Å, 1 Ca at 2.67 Å
O ×1 at 0.6462 0.3135 0.3905; neighbours 1 Si at 1.68 Å, 1 Ca at 2.65 Å
O ×1 at 0.4564 0.2350 0.6205; neighbours 2 Si at 1.65 Å, 1 Ca at 2.55 Å
O ×1 at 0.5355 0.7515 0.3754; neighbours 2 Si at 1.63 Å
O ×1 at 0.8084 0.5962 0.6300; neighbours 2 Si at 1.62 Å
O ×1 at 0.1785 0.3975 0.3751; neighbours 2 Si at 1.65 Å, 1 Ca at 2.57 Å
O ×1 at 0.1562 0.9506 0.7202; neighbours 2 Si at 1.66 Å, 2 Ca at 2.33–3.12 Å
O ×1 at 0.8427 0.0483 0.2783; neighbours 2 Si at 1.66 Å, 2 Ca at 2.33–3.12 Å
O ×1 at 0.0820 0.6156 0.8766; neighbours 1 Si at 1.59 Å, 3 Ca at 2.35–2.52 Å
O ×1 at 0.9195 0.3871 0.1217; neighbours 1 Si at 1.58 Å, 3 Ca at 2.35–2.52 Å
Volume 376.9 Å³ per formula unit, formation energy -91.38 eV per formula unit

SeBr
Space group Aea2 (No. 41), 16 atoms in the conventional cell
Cell: a = 14.097 Å, b = 6.562 Å, c = 5.191 Å
Se ×8 at 0.9481 0.3679 0.6839; neighbours 1 Se at 2.27 Å, 1 Br at 2.37 Å
Br ×8 at 0.6677 0.9363 0.0034; neighbours 1 Se at 2.37 Å
Volume 60.0 Å³ per formula unit, formation energy -0.17 eV per formula unit

Sr2TiMoO6
Space group Fm-3m (No. 225), 40 atoms in the conventional cell
Cell: a = 7.852 Å
Sr ×8 at 0.7500 0.2500 0.7500; neighbours 12 O at 2.78 Å
Ti ×4 at 0.0000 0.0000 0.5000; neighbours 6 O at 1.95 Å
Mo ×4 at 0.0000 0.0000 0.0000; neighbours 6 O at 1.97 Å
O ×24 at 0.0000 0.0000 0.2514; neighbours 1 Ti at 1.95 Å, 1 Mo at 1.97 Å, 4 Sr at 2.78 Å
Volume 121.0 Å³ per formula unit, formation energy -30.32 eV per formula unit
Same arrangement of atoms: Ba2HoTaO6, Rb2CoHgF6, Cs2CuPrBr6, Cs2TlBiBr6

K4Nb2S11
Space group Pca2_1 (No. 29), 68 atoms in the conventional cell
Cell: a = 13.058 Å, b = 7.395 Å, c = 17.794 Å
K ×4 at 0.7745 0.1489 0.6283; neighbours 9 S at 3.04–3.92 Å
K ×4 at 0.5831 0.6861 0.5279; neighbours 10 S at 3.19–4.00 Å
K ×4 at 0.4609 0.2888 0.7306; neighbours 10 S at 3.25–4.02 Å
K ×4 at 0.2885 0.6984 0.8807; neighbours 10 S at 3.19–3.85 Å
Nb ×4 at 0.5632 0.7561 0.9756; neighbours 7 S at 2.22–2.82 Å
Nb ×4 at 0.6212 0.7020 0.7872; neighbours 7 S at 2.23–2.83 Å
S ×4 at 0.4171 0.7535 0.0398; neighbours 1 Nb at 2.22 Å, 4 K at 3.04–3.76 Å
S ×4 at 0.6848 0.7530 0.0836; neighbours 1 S at 2.07 Å, 1 Nb at 2.49 Å, 3 K at 3.08–3.25 Å
S ×4 at 0.6620 0.5066 0.0312; neighbours 1 S at 2.07 Å, 1 Nb at 2.46 Å, 4 K at 3.27–3.58 Å
S ×4 at 0.5196 0.9700 0.8730; neighbours 1 S at 2.07 Å, 2 Nb at 2.48–2.83 Å, 3 K at 3.55–3.98 Å
S ×4 at 0.5639 0.9039 0.6822; neighbours 1 S at 2.08 Å, 1 Nb at 2.51 Å, 4 K at 3.19–3.92 Å
S ×4 at 0.6039 0.0784 0.9607; neighbours 1 S at 2.07 Å, 1 Nb at 2.46 Å, 3 K at 3.23–3.42 Å
S ×4 at 0.4528 0.7393 0.7304; neighbours 1 S at 2.08 Å, 1 Nb at 2.44 Å, 4 K at 3.07–4.00 Å
S ×4 at 0.9789 0.5212 0.3800; neighbours 2 Nb at 2.49 Å, 4 K at 3.26–3.85 Å
S ×4 at 0.7537 0.7303 0.3923; neighbours 1 S at 2.07 Å, 2 Nb at 2.49–2.82 Å, 3 K at 3.22–4.02 Å
S ×4 at 0.7357 0.9126 0.3050; neighbours 1 S at 2.07 Å, 1 Nb at 2.45 Å, 3 K at 3.19–3.60 Å
S ×4 at 0.8095 0.4744 0.2231; neighbours 1 Nb at 2.23 Å, 4 K at 3.14–3.94 Å
Volume 429.6 Å³ per formula unit, formation energy -17.72 eV per formula unit

SrCaBiSbO6
Space group P1 (No. 1), 40 atoms in the conventional cell
Cell: a = 8.230 Å, b = 8.257 Å, c = 8.296 Å, α = 89.38 °, β = 89.89 °, γ = 89.58 °
Sr ×1 at 0.5250 0.0006 0.5075; neighbours 10 O at 2.52–3.13 Å
Sr ×1 at 0.9816 0.5079 0.4966; neighbours 8 O at 2.44–3.28 Å
Sr ×1 at 0.4770 0.4993 0.0056; neighbours 10 O at 2.49–3.26 Å
Sr ×1 at 0.9826 0.4892 0.9908; neighbours 10 O at 2.54–3.37 Å
Ca ×1 at 0.5171 0.9992 0.0050; neighbours 6 O at 2.29–2.69 Å
Ca ×1 at 0.0211 0.0007 0.4621; neighbours 8 O at 2.39–2.97 Å
Ca ×1 at 0.0576 0.0017 0.0017; neighbours 6 O at 2.31–2.57 Å
Ca ×1 at 0.4500 0.5024 0.5072; neighbours 7 O at 2.36–3.02 Å
Bi ×1 at 0.2474 0.7563 0.7481; neighbours 6 O at 2.24–2.39 Å
Bi ×1 at 0.7501 0.2439 0.7493; neighbours 6 O at 2.24–2.36 Å
Bi ×1 at 0.2574 0.2497 0.2533; neighbours 6 O at 2.26–2.45 Å
Bi ×1 at 0.7472 0.7513 0.2449; neighbours 6 O at 2.24–2.50 Å
Sb ×1 at 0.7492 0.2441 0.2482; neighbours 6 O at 1.97–2.01 Å
Sb ×1 at 0.2545 0.7541 0.2506; neighbours 6 O at 1.97–2.01 Å
Sb ×1 at 0.7518 0.7560 0.7558; neighbours 6 O at 1.97–2.02 Å
Sb ×1 at 0.2490 0.2449 0.7447; neighbours 6 O at 1.97–2.02 Å
O ×1 at 0.6716 0.0159 0.2328; neighbours 1 Sb at 2.00 Å, 1 Bi at 2.27 Å, 1 Ca at 2.29 Å, 1 Sr at 2.58 Å
O ×1 at 0.2892 0.9840 0.3157; neighbours 1 Sb at 2.00 Å, 1 Bi at 2.26 Å, 1 Sr at 2.52 Å, 1 Ca at 2.52 Å
O ×1 at 0.6794 0.9838 0.7810; neighbours 1 Sb at 1.98 Å, 1 Bi at 2.24 Å, 1 Ca at 2.29 Å, 1 Sr at 2.60 Å
O ×1 at 0.2514 0.0171 0.6715; neighbours 1 Sb at 1.98 Å, 1 Bi at 2.24 Å, 1 Ca at 2.58 Å, 1 Sr at 2.63 Å
O ×1 at 0.9776 0.1823 0.1972; neighbours 1 Sb at 1.99 Å, 2 Ca at 2.31–2.67 Å, 1 Bi at 2.42 Å, 1 Sr at 3.04 Å
O ×1 at 0.0202 0.2189 0.8126; neighbours 1 Sb at 1.98 Å, 1 Bi at 2.29 Å, 1 Ca at 2.39 Å, 1 Sr at 2.71 Å
O ×1 at 0.0250 0.8174 0.2237; neighbours 1 Sb at 1.97 Å, 1 Bi at 2.36 Å, 2 Ca at 2.39–2.50 Å, 1 Sr at 3.37 Å
O ×1 at 0.9755 0.7899 0.8393; neighbours 1 Sb at 1.99 Å, 1 Ca at 2.32 Å, 1 Bi at 2.38 Å, 1 Sr at 2.77 Å
O ×1 at 0.6882 0.2749 0.0186; neighbours 1 Sb at 1.98 Å, 1 Bi at 2.31 Å, 2 Sr at 2.53–3.02 Å, 1 Ca at 2.69 Å
O ×1 at 0.6787 0.7225 0.9859; neighbours 1 Sb at 2.02 Å, 1 Bi at 2.24 Å, 2 Sr at 2.49–3.14 Å, 1 Ca at 2.64 Å
O ×1 at 0.3080 0.1842 0.9702; neighbours 1 Sb at 1.99 Å, 2 Ca at 2.31–2.57 Å, 1 Bi at 2.45 Å, 1 Sr at 2.98 Å
O ×1 at 0.3027 0.8160 0.0232; neighbours 1 Sb at 1.99 Å, 2 Ca at 2.34–2.53 Å, 1 Bi at 2.39 Å, 1 Sr at 2.98 Å
O ×1 at 0.8157 0.4730 0.2563; neighbours 1 Sb at 1.97 Å, 1 Bi at 2.36 Å, 2 Sr at 2.44–2.60 Å
O ×1 at 0.2150 0.5275 0.1868; neighbours 1 Sb at 1.98 Å, 1 Bi at 2.38 Å, 3 Sr at 2.54–3.21 Å
O ×1 at 0.8053 0.5244 0.7368; neighbours 1 Sb at 1.97 Å, 1 Bi at 2.36 Å, 2 Sr at 2.47–2.58 Å
O ×1 at 0.2341 0.4769 0.8015; neighbours 1 Sb at 1.98 Å, 1 Bi at 2.35 Å, 3 Sr at 2.60–3.28 Å, 1 Ca at 3.02 Å
O ×1 at 0.5209 0.3076 0.3103; neighbours 1 Sb at 2.01 Å, 1 Bi at 2.28 Å, 1 Ca at 2.37 Å, 2 Sr at 2.99 Å
O ×1 at 0.4787 0.2764 0.6841; neighbours 1 Sb at 1.97 Å, 1 Bi at 2.31 Å, 1 Ca at 2.37 Å, 2 Sr at 2.74–3.26 Å
O ×1 at 0.4840 0.6944 0.2930; neighbours 1 Sb at 1.98 Å, 1 Bi at 2.25 Å, 1 Ca at 2.39 Å, 2 Sr at 2.89–3.13 Å
O ×1 at 0.5232 0.7109 0.6838; neighbours 1 Sb at 2.01 Å, 1 Ca at 2.36 Å, 1 Bi at 2.36 Å, 2 Sr at 2.79–3.20 Å
O ×1 at 0.8067 0.2003 0.4771; neighbours 1 Sb at 1.99 Å, 1 Bi at 2.34 Å, 1 Ca at 2.41 Å, 2 Sr at 2.86–2.93 Å
O ×1 at 0.8218 0.8026 0.5319; neighbours 1 Sb at 1.98 Å, 1 Ca at 2.39 Å, 1 Bi at 2.50 Å, 2 Sr at 2.78–2.94 Å
O ×1 at 0.1963 0.3036 0.5130; neighbours 1 Sb at 2.02 Å, 1 Bi at 2.26 Å, 1 Sr at 2.44 Å, 2 Ca at 2.67–2.93 Å
O ×1 at 0.2125 0.6945 0.4822; neighbours 1 Sb at 2.01 Å, 1 Bi at 2.29 Å, 1 Sr at 2.46 Å, 2 Ca at 2.52–2.97 Å
Volume 140.9 Å³ per formula unit, formation energy -22.59 eV per formula unit

CdAl2Br8
Space group Pc (No. 7), 22 atoms in the conventional cell
Cell: a = 7.379 Å, b = 6.815 Å, c = 13.442 Å, β = 92.62 °
Al ×2 at 0.2249 0.4304 0.4212; neighbours 4 Br at 2.23–2.34 Å
Al ×2 at 0.6378 0.0721 0.2246; neighbours 4 Br at 2.24–2.34 Å
Cd ×2 at 0.0754 0.2532 0.1847; neighbours 6 Br at 2.71–2.83 Å
Br ×2 at 0.6125 0.9141 0.3691; neighbours 1 Al at 2.24 Å
Br ×2 at 0.7354 0.3942 0.2430; neighbours 1 Al at 2.32 Å, 1 Cd at 2.83 Å
Br ×2 at 0.4902 0.4342 0.5081; neighbours 1 Al at 2.23 Å
Br ×2 at 0.9903 0.4127 0.9996; neighbours 1 Al at 2.33 Å, 1 Cd at 2.76 Å
Br ×2 at 0.1237 0.1154 0.3813; neighbours 1 Al at 2.33 Å, 1 Cd at 2.81 Å
Br ×2 at 0.3744 0.0605 0.1213; neighbours 1 Al at 2.34 Å, 1 Cd at 2.74 Å
Br ×2 at 0.8639 0.9319 0.1307; neighbours 1 Al at 2.34 Å, 1 Cd at 2.77 Å
Br ×2 at 0.2389 0.4224 0.7641; neighbours 1 Al at 2.34 Å, 1 Cd at 2.71 Å
Volume 337.6 Å³ per formula unit, formation energy -13.71 eV per formula unit

CuU2H16As2O20
Space group P4/n (No. 85), 82 atoms in the conventional cell, origin choice 2
Cell: a = 7.072 Å, c = 17.336 Å
U ×2 at 0.7500 0.7500 0.0571; neighbours 6 O at 1.78–2.28 Å
U ×2 at 0.7500 0.7500 0.5556; neighbours 6 O at 1.78–2.30 Å
Cu ×2 at 0.7500 0.7500 0.3103; neighbours 5 O at 1.96–2.45 Å
As ×2 at 0.7500 0.2500 0.0000; neighbours 4 O at 1.68 Å
As ×2 at 0.7500 0.2500 0.5000; neighbours 4 O at 1.68 Å
H ×8 at 0.8715 0.0692 0.8546; neighbours 1 O at 0.97 Å
H ×8 at 0.0769 0.8390 0.3563; neighbours 1 O at 0.98 Å
H ×8 at 0.0722 0.8609 0.2666; neighbours 1 O at 0.99 Å
H ×8 at 0.7215 0.9659 0.8040; neighbours 1 O at 0.98 Å
O ×2 at 0.7500 0.7500 0.4515; neighbours 1 U at 1.81 Å, 1 Cu at 2.45 Å
O ×2 at 0.7500 0.7500 0.9542; neighbours 1 U at 1.78 Å
O ×2 at 0.7500 0.7500 0.6581; neighbours 1 U at 1.78 Å
O ×2 at 0.7500 0.7500 0.1612; neighbours 1 U at 1.80 Å
O ×8 at 0.8014 0.4320 0.0584; neighbours 1 As at 1.68 Å, 1 U at 2.28 Å
O ×8 at 0.6894 0.4311 0.5576; neighbours 1 As at 1.68 Å, 1 U at 2.30 Å
O ×8 at 0.0251 0.7815 0.3096; neighbours 2 H at 0.98 Å, 1 Cu at 1.96 Å
O ×8 at 0.8542 0.0053 0.8054; neighbours 2 H at 0.97 Å
Volume 433.5 Å³ per formula unit, formation energy -66.03 eV per formula unit
Same arrangement of atoms: CuU2H16P2O20

Cs2AuSbCl6
Space group Fm-3m (No. 225), 40 atoms in the conventional cell
Cell: a = 10.564 Å
Cs ×8 at 0.7500 0.7500 0.7500; neighbours 12 Cl at 3.74 Å
Sb ×4 at 0.5000 0.5000 0.0000; neighbours 6 Cl at 2.62 Å
Au ×4 at 0.5000 0.5000 0.5000; neighbours 6 Cl at 2.66 Å
Cl ×24 at 0.2484 0.0000 0.0000; neighbours 1 Sb at 2.62 Å, 1 Au at 2.66 Å, 4 Cs at 3.74 Å
Volume 294.8 Å³ per formula unit, formation energy -13.46 eV per formula unit
Same arrangement of atoms: Sr2GaNbO6, K2AgAsCl6, K2HgScI6, Eu2YVO6